Relaxed crystal structures (calculated, machine-learned potential, ±5 kJ/mol per atom)

### RbLiCu2H3S2O10
Space group P1 (No. 1), 19 atoms in the conventional cell
Cell: a = 5.589 Å, b = 6.019 Å, c = 7.629 Å, α = 75.47 °, β = 77.59 °, γ = 65.73 °
Rb ×1 at 0.4543 0.4872 0.5249; neighbours 10 O at 2.77–3.50 Å
Li ×1 at 0.0704 0.1689 0.3031; neighbours 4 O at 1.87–2.13 Å
Cu ×1 at 0.5028 0.9893 0.9933; neighbours 5 O at 1.92–2.47 Å
Cu ×1 at 0.1846 0.5709 0.9646; neighbours 2 O at 1.87 Å
H ×1 at 0.7300 0.7455 0.7326; neighbours 1 O at 0.98 Å
H ×1 at 0.4435 0.2625 0.1834; neighbours 1 O at 0.98 Å
H ×1 at 0.6933 0.5421 0.8959; neighbours 1 O at 0.97 Å
S ×1 at 0.0697 0.0993 0.7352; neighbours 4 O at 1.46–1.49 Å
S ×1 at 0.8395 0.8845 0.3113; neighbours 4 O at 1.46–1.49 Å
O ×1 at 0.1587 0.8272 0.7599; neighbours 1 S at 1.48 Å, 1 Cu at 1.88 Å, 1 Rb at 2.81 Å
O ×1 at 0.8017 0.2040 0.8306; neighbours 1 S at 1.47 Å, 1 Cu at 2.47 Å, 1 Rb at 3.06 Å
O ×1 at 0.7254 0.1591 0.2865; neighbours 1 S at 1.48 Å, 1 Li at 1.98 Å, 1 Rb at 2.77 Å
O ×1 at 0.1272 0.8132 0.2615; neighbours 1 S at 1.47 Å, 1 Li at 2.13 Å, 1 Rb at 2.81 Å
O ×1 at 0.7046 0.7045 0.8663; neighbours 2 H at 0.97 Å, 1 Cu at 1.98 Å
O ×1 at 0.3097 0.2629 0.1196; neighbours 1 H at 0.98 Å, 1 Li at 1.87 Å, 2 Cu at 1.87–1.92 Å
O ×1 at 0.2566 0.1614 0.8086; neighbours 1 S at 1.49 Å, 1 Cu at 1.97 Å, 1 Rb at 2.89 Å
O ×1 at 0.7315 0.8011 0.1878; neighbours 1 S at 1.49 Å, 1 Cu at 1.98 Å, 1 Rb at 3.29 Å
O ×1 at 0.0784 0.2020 0.5402; neighbours 1 S at 1.46 Å, 1 Li at 1.88 Å, 2 Rb at 3.18–3.21 Å
O ×1 at 0.7732 0.7731 0.4984; neighbours 1 S at 1.46 Å, 2 Rb at 2.89–3.50 Å
Volume 224.7 Å³ per formula unit, formation energy -2764 kJ/mol

### RbLiCu2H3S2O10
Space group P1 (No. 1), 19 atoms in the conventional cell
Cell: a = 5.524 Å, b = 6.180 Å, c = 7.586 Å, α = 95.68 °, β = 106.78 °, γ = 114.09 °
Rb ×1 at 0.0289 0.4922 0.4901; neighbours 10 O at 2.84–3.67 Å
Li ×1 at 0.2532 0.3285 0.9953; neighbours 4 O at 1.95–2.10 Å
Cu ×1 at 0.5321 0.9925 0.0147; neighbours 4 O at 1.91–2.02 Å
Cu ×1 at 0.7934 0.5234 0.8747; neighbours 2 O at 1.86–1.89 Å
H ×1 at 0.4998 0.7396 0.2515; neighbours 1 O at 0.98 Å
H ×1 at 0.3998 0.1688 0.7682; neighbours 1 O at 0.97 Å
H ×1 at 0.7054 0.7229 0.1573; neighbours 1 O at 1.00 Å
S ×1 at 0.2195 0.0685 0.2827; neighbours 4 O at 1.45–1.50 Å
S ×1 at 0.7782 0.9034 0.7057; neighbours 4 O at 1.45–1.51 Å
O ×1 at 0.0486 0.7994 0.2248; neighbours 1 S at 1.48 Å, 1 Rb at 2.90 Å
O ×1 at 0.4831 0.1353 0.2357; neighbours 1 S at 1.50 Å, 1 Cu at 1.96 Å, 1 Rb at 2.84 Å
O ×1 at 0.9363 0.1694 0.7490; neighbours 1 S at 1.46 Å, 1 Li at 1.97 Å, 1 Rb at 2.94 Å
O ×1 at 0.5517 0.8284 0.7903; neighbours 1 S at 1.50 Å, 1 Cu at 1.95 Å, 1 Rb at 2.86 Å
O ×1 at 0.5082 0.7031 0.1254; neighbours 2 H at 0.98–1.00 Å, 1 Cu at 2.02 Å, 1 Li at 2.10 Å
O ×1 at 0.5090 0.2490 0.9019; neighbours 1 H at 0.97 Å, 2 Cu at 1.86–1.91 Å, 1 Li at 1.95 Å
O ×1 at 0.0565 0.1802 0.1683; neighbours 1 S at 1.49 Å, 1 Li at 2.00 Å, 1 Rb at 3.04 Å
O ×1 at 0.9821 0.8081 0.7976; neighbours 1 S at 1.51 Å, 1 Cu at 1.89 Å, 1 Rb at 3.03 Å
O ×1 at 0.3020 0.1653 0.4841; neighbours 1 S at 1.45 Å, 2 Rb at 2.98–3.67 Å
O ×1 at 0.6436 0.7878 0.5039; neighbours 1 S at 1.45 Å, 2 Rb at 3.09–3.34 Å
Volume 219.3 Å³ per formula unit, formation energy -2775 kJ/mol

### Rb2MgCu4H5S4O20
Space group P1 (No. 1), 36 atoms in the conventional cell
Cell: a = 6.226 Å, b = 7.800 Å, c = 9.142 Å, α = 67.93 °, β = 85.78 °, γ = 89.68 °
Rb ×1 at 0.4885 0.5093 0.0053; neighbours 12 O at 2.82–3.67 Å
Rb ×1 at 0.0001 0.9953 0.4965; neighbours 11 O at 2.76–3.56 Å
Mg ×1 at 0.3128 0.9964 0.0290; neighbours 5 O at 1.92–2.21 Å
Cu ×1 at 0.7428 0.7501 0.2537; neighbours 5 O at 1.92–2.34 Å
Cu ×1 at 0.2726 0.6766 0.3304; neighbours 4 O at 2.02–2.15 Å
Cu ×1 at 0.2494 0.2817 0.7213; neighbours 5 O at 1.91–2.31 Å
Cu ×1 at 0.7432 0.2553 0.7449; neighbours 6 O at 1.91–2.34 Å
H ×1 at 0.4953 0.9774 0.2651; neighbours 1 O at 0.97 Å
H ×1 at 0.9825 0.4817 0.2733; neighbours 1 O at 0.98 Å
H ×1 at 0.9533 0.4927 0.4449; neighbours 1 O at 0.99 Å
H ×1 at 0.9852 0.5159 0.6851; neighbours 1 O at 0.97 Å
H ×1 at 0.4936 0.0154 0.7666; neighbours 1 O at 0.97 Å
S ×1 at 0.5144 0.2893 0.4208; neighbours 4 O at 1.45–1.49 Å
S ×1 at 0.9870 0.2219 0.0622; neighbours 4 O at 1.44–1.53 Å
S ×1 at 0.9821 0.8072 0.9165; neighbours 4 O at 1.44–1.50 Å
S ×1 at 0.5234 0.6975 0.5981; neighbours 4 O at 1.45–1.50 Å
O ×1 at 0.7932 0.7587 0.0360; neighbours 1 S at 1.49 Å, 1 Cu at 1.97 Å, 1 Rb at 2.83 Å
O ×1 at 0.1816 0.7826 0.0032; neighbours 1 S at 1.50 Å, 1 Mg at 1.96 Å, 1 Rb at 2.85 Å
O ×1 at 0.5188 0.4880 0.3178; neighbours 1 S at 1.48 Å, 2 Cu at 2.15–2.34 Å, 1 Rb at 2.82 Å
O ×1 at 0.5234 0.1770 0.3253; neighbours 1 S at 1.45 Å, 3 Rb at 3.12–3.56 Å
O ×1 at 0.4937 0.9012 0.2020; neighbours 1 H at 0.97 Å, 2 Cu at 1.92–2.14 Å, 1 Mg at 1.92 Å
O ×1 at 0.9795 0.5664 0.3297; neighbours 2 H at 0.98–0.99 Å, 2 Cu at 2.02 Å
O ×1 at 0.9928 0.3353 0.1556; neighbours 1 S at 1.44 Å, 3 Rb at 3.25–3.57 Å
O ×1 at 0.3074 0.2479 0.5220; neighbours 1 S at 1.49 Å, 1 Cu at 1.94 Å, 1 Rb at 2.84 Å
O ×1 at 0.0100 0.0229 0.1610; neighbours 1 S at 1.49 Å, 1 Mg at 2.21 Å, 1 Rb at 2.99 Å
O ×1 at 0.3197 0.7421 0.5223; neighbours 1 S at 1.47 Å, 1 Cu at 2.04 Å, 1 Rb at 2.76 Å
O ×1 at 0.6981 0.2526 0.5213; neighbours 1 S at 1.48 Å, 1 Cu at 2.09 Å, 1 Rb at 2.80 Å
O ×1 at 0.9754 0.0057 0.8132; neighbours 1 S at 1.48 Å, 1 Cu at 2.34 Å, 1 Rb at 2.92 Å
O ×1 at 0.7088 0.7353 0.4752; neighbours 1 S at 1.50 Å, 1 Cu at 1.98 Å, 1 Rb at 2.80 Å
O ×1 at 0.9842 0.6889 0.8275; neighbours 1 S at 1.44 Å, 3 Rb at 3.07–3.67 Å
O ×1 at 0.9916 0.4116 0.6518; neighbours 1 H at 0.97 Å, 2 Cu at 1.91 Å
O ×1 at 0.4792 0.1055 0.8170; neighbours 1 H at 0.97 Å, 2 Cu at 1.95–1.99 Å, 1 Mg at 2.01 Å
O ×1 at 0.5551 0.8059 0.6938; neighbours 1 S at 1.45 Å, 2 Rb at 2.92–3.23 Å
O ×1 at 0.5182 0.4956 0.6969; neighbours 1 S at 1.49 Å, 2 Cu at 2.26–2.31 Å, 1 Rb at 2.85 Å
O ×1 at 0.7970 0.2535 0.9713; neighbours 1 S at 1.46 Å, 1 Cu at 2.12 Å, 1 Rb at 2.85 Å
O ×1 at 0.1905 0.2613 0.9496; neighbours 1 S at 1.53 Å, 1 Cu at 2.04 Å, 1 Mg at 2.08 Å, 1 Rb at 2.89 Å
Volume 410.2 Å³ per formula unit, formation energy -5352 kJ/mol

### Rb2MgCu4H5S4O20
Space group P1 (No. 1), 36 atoms in the conventional cell
Cell: a = 5.941 Å, b = 8.860 Å, c = 9.188 Å, α = 115.13 °, β = 93.72 °, γ = 92.12 °
Rb ×1 at 0.5208 0.5244 0.9056; neighbours 11 O at 2.81–3.64 Å
Rb ×1 at 0.9749 0.4624 0.5051; neighbours 9 O at 2.72–3.65 Å
Mg ×1 at 0.2066 0.7618 0.2649; neighbours 6 O at 2.03–2.17 Å
Cu ×1 at 0.7563 0.0083 0.2694; neighbours 4 O at 1.85–2.01 Å
Cu ×1 at 0.3437 0.2269 0.1988; neighbours 3 O at 1.87–2.33 Å
Cu ×1 at 0.2539 0.9967 0.7729; neighbours 4 O at 1.86–2.07 Å
Cu ×1 at 0.7482 0.9863 0.7655; neighbours 5 O at 1.86–2.21 Å
H ×1 at 0.7388 0.1990 0.1527; neighbours 1 O at 0.97 Å
H ×1 at 0.7817 0.7756 0.3302; neighbours 1 O at 0.99 Å
H ×1 at 0.9337 0.9247 0.4776; neighbours 1 O at 1.02 Å
H ×1 at 0.9989 0.1465 0.6806; neighbours 1 O at 0.97 Å
H ×1 at 0.5309 0.9870 0.9741; neighbours 1 O at 0.98 Å
S ×1 at 0.4916 0.6508 0.4345; neighbours 4 O at 1.45–1.51 Å
S ×1 at 0.0247 0.3557 0.0471; neighbours 4 O at 1.46–1.51 Å
S ×1 at 0.0053 0.7972 0.9603; neighbours 4 O at 1.44–1.51 Å
S ×1 at 0.4585 0.1347 0.5318; neighbours 4 O at 1.44–1.50 Å
O ×1 at 0.8071 0.8323 0.0574; neighbours 1 S at 1.49 Å, 1 Cu at 1.96 Å, 1 Rb at 2.90 Å
O ×1 at 0.2108 0.8175 0.0671; neighbours 1 S at 1.47 Å, 1 Mg at 2.08 Å, 1 Rb at 3.13 Å
O ×1 at 0.5209 0.6650 0.2782; neighbours 1 S at 1.51 Å, 1 Mg at 2.10 Å, 1 Rb at 3.11 Å
O ×1 at 0.4842 0.4783 0.4107; neighbours 1 S at 1.45 Å, 1 Cu at 2.33 Å, 2 Rb at 3.01–3.22 Å
O ×1 at 0.6229 0.1332 0.1740; neighbours 1 H at 0.97 Å, 2 Cu at 1.85–1.87 Å, 1 Rb at 3.65 Å
O ×1 at 0.9041 0.8641 0.3552; neighbours 2 H at 0.99–1.02 Å, 1 Cu at 1.97 Å, 1 Mg at 2.10 Å
O ×1 at 0.0313 0.5401 0.1284; neighbours 1 S at 1.48 Å, 1 Mg at 2.03 Å, 2 Rb at 3.51–3.64 Å
O ×1 at 0.2723 0.7251 0.4823; neighbours 1 S at 1.49 Å, 1 Mg at 2.17 Å, 1 Rb at 2.96 Å
O ×1 at 0.0463 0.2936 0.1763; neighbours 1 S at 1.51 Å, 1 Cu at 1.91 Å, 1 Rb at 2.81 Å
O ×1 at 0.3448 0.9994 0.3856; neighbours 1 S at 1.47 Å, 1 Mg at 2.03 Å
O ×1 at 0.6833 0.7459 0.5500; neighbours 1 S at 1.47 Å, 1 Cu at 2.21 Å, 1 Rb at 3.00 Å
O ×1 at 0.0203 0.9250 0.8926; neighbours 1 S at 1.51 Å, 2 Cu at 2.07–2.15 Å
O ×1 at 0.6907 0.1665 0.4927; neighbours 1 S at 1.49 Å, 1 Cu at 2.01 Å, 1 Rb at 3.02 Å
O ×1 at 0.9713 0.6309 0.8311; neighbours 1 S at 1.44 Å, 3 Rb at 2.72–3.54 Å
O ×1 at 0.9927 0.0302 0.6605; neighbours 1 H at 0.97 Å, 2 Cu at 1.91 Å
O ×1 at 0.5054 0.9310 0.8565; neighbours 1 H at 0.98 Å, 2 Cu at 1.86 Å
O ×1 at 0.3331 0.2821 0.5866; neighbours 1 S at 1.44 Å, 2 Rb at 2.92–2.95 Å
O ×1 at 0.4881 0.0785 0.6640; neighbours 1 S at 1.50 Å, 2 Cu at 2.05–2.12 Å, 1 Rb at 3.61 Å
O ×1 at 0.8063 0.2878 0.9537; neighbours 1 S at 1.46 Å, 1 Rb at 2.90 Å
O ×1 at 0.2129 0.2999 0.9460; neighbours 1 S at 1.46 Å, 1 Rb at 2.81 Å
Volume 435.8 Å³ per formula unit, formation energy -5323 kJ/mol

### Rb2MgCu4H5S4O20
Space group P1 (No. 1), 36 atoms in the conventional cell
Cell: a = 6.051 Å, b = 8.407 Å, c = 9.111 Å, α = 110.94 °, β = 95.27 °, γ = 91.60 °
Rb ×1 at 0.4768 0.4909 0.9710; neighbours 11 O at 2.76–3.59 Å
Rb ×1 at 0.0333 0.5424 0.5397; neighbours 12 O at 2.77–3.74 Å
Mg ×1 at 0.5060 0.3243 0.2707; neighbours 6 O at 1.99–2.29 Å
Cu ×1 at 0.7511 0.9749 0.2378; neighbours 5 O at 1.91–2.21 Å
Cu ×1 at 0.2527 0.9931 0.2507; neighbours 6 O at 1.94–2.29 Å
Cu ×1 at 0.2872 0.0138 0.7482; neighbours 3 O at 1.90–2.31 Å
Cu ×1 at 0.7870 0.9951 0.7610; neighbours 5 O at 1.90–2.26 Å
H ×1 at 0.4923 0.0216 0.0455; neighbours 1 O at 0.99 Å
H ×1 at 0.0211 0.8269 0.3518; neighbours 1 O at 0.96 Å
H ×1 at 0.0122 0.0389 0.5354; neighbours 1 O at 1.02 Å
H ×1 at 0.0049 0.2084 0.6928; neighbours 1 O at 0.97 Å
H ×1 at 0.5238 0.8327 0.8358; neighbours 1 O at 0.97 Å
S ×1 at 0.5198 0.7594 0.4364; neighbours 4 O at 1.45–1.49 Å
S ×1 at 0.9679 0.2548 0.1077; neighbours 4 O at 1.47 Å
S ×1 at 0.9976 0.7204 0.9421; neighbours 4 O at 1.46–1.50 Å
S ×1 at 0.5060 0.2960 0.5587; neighbours 4 O at 1.45–1.52 Å
O ×1 at 0.7935 0.7537 0.0231; neighbours 1 S at 1.48 Å, 1 Cu at 2.21 Å, 1 Rb at 2.76 Å
O ×1 at 0.1963 0.7765 0.0639; neighbours 1 S at 1.50 Å, 1 Cu at 1.99 Å, 1 Rb at 2.90 Å
O ×1 at 0.5367 0.8586 0.3310; neighbours 1 S at 1.49 Å, 2 Cu at 2.02–2.29 Å, 1 Rb at 3.59 Å
O ×1 at 0.5211 0.5779 0.3412; neighbours 1 S at 1.46 Å, 1 Mg at 1.99 Å, 3 Rb at 3.17–3.66 Å
O ×1 at 0.4971 0.0681 0.1623; neighbours 1 H at 0.99 Å, 2 Cu at 1.93 Å, 1 Mg at 2.02 Å
O ×1 at 0.0114 0.9427 0.3563; neighbours 1 H at 0.96 Å, 2 Cu at 1.91–1.94 Å
O ×1 at 0.8030 0.3702 0.1890; neighbours 1 S at 1.47 Å, 1 Mg at 2.08 Å, 2 Rb at 3.12–3.16 Å
O ×1 at 0.3145 0.7952 0.5096; neighbours 1 S at 1.45 Å, 1 Cu at 2.31 Å, 1 Rb at 2.79 Å
O ×1 at 0.9662 0.1042 0.1551; neighbours 1 S at 1.48 Å, 2 Cu at 2.03–2.24 Å
O ×1 at 0.3084 0.2333 0.4321; neighbours 1 S at 1.52 Å, 1 Cu at 2.10 Å, 1 Mg at 2.29 Å, 1 Rb at 3.03 Å
O ×1 at 0.7179 0.8053 0.5551; neighbours 1 S at 1.48 Å, 1 Cu at 1.98 Å, 1 Rb at 2.93 Å
O ×1 at 0.0054 0.8172 0.8354; neighbours 1 S at 1.48 Å, 1 Cu at 2.26 Å, 1 Rb at 2.88 Å
O ×1 at 0.6959 0.2883 0.4634; neighbours 1 S at 1.49 Å, 1 Mg at 2.13 Å, 1 Rb at 2.77 Å
O ×1 at 0.0086 0.5384 0.8536; neighbours 1 S at 1.46 Å, 3 Rb at 2.89–3.54 Å
O ×1 at 0.0192 0.0863 0.6559; neighbours 2 H at 0.97–1.02 Å, 2 Cu at 1.97–2.05 Å
O ×1 at 0.5354 0.9536 0.8563; neighbours 1 H at 0.97 Å, 2 Cu at 1.90 Å
O ×1 at 0.4723 0.4710 0.6555; neighbours 1 S at 1.45 Å, 3 Rb at 2.82–3.74 Å
O ×1 at 0.5338 0.1865 0.6507; neighbours 1 S at 1.45 Å, 1 Rb at 3.17 Å
O ×1 at 0.9086 0.2044 0.9365; neighbours 1 S at 1.47 Å, 1 Cu at 1.97 Å, 1 Rb at 3.56 Å
O ×1 at 0.1926 0.3395 0.1514; neighbours 1 S at 1.47 Å, 1 Mg at 2.13 Å, 2 Rb at 3.03–3.57 Å
Volume 430.1 Å³ per formula unit, formation energy -5326 kJ/mol

### Rb2MgCu4H5S4O20
Space group P1 (No. 1), 36 atoms in the conventional cell
Cell: a = 6.251 Å, b = 7.754 Å, c = 9.080 Å, α = 68.20 °, β = 86.70 °, γ = 89.68 °
Rb ×1 at 0.5019 0.5002 0.0053; neighbours 11 O at 2.81–3.46 Å
Rb ×1 at 0.0107 0.9981 0.4797; neighbours 11 O at 2.74–3.52 Å
Mg ×1 at 0.3192 0.9842 0.0240; neighbours 5 O at 1.94–2.18 Å
Cu ×1 at 0.7590 0.7343 0.2563; neighbours 5 O at 1.93–2.29 Å
Cu ×1 at 0.2757 0.6817 0.3128; neighbours 4 O at 1.94–2.21 Å
Cu ×1 at 0.2642 0.2794 0.7149; neighbours 5 O at 1.91–2.25 Å
Cu ×1 at 0.7469 0.2417 0.7397; neighbours 6 O at 1.95–2.31 Å
H ×1 at 0.5074 0.9625 0.2626; neighbours 1 O at 0.97 Å
H ×1 at 0.9968 0.4818 0.2892; neighbours 1 O at 0.97 Å
H ×1 at 0.9872 0.4815 0.5149; neighbours 1 O at 1.06 Å
H ×1 at 0.9871 0.5235 0.6801; neighbours 1 O at 0.98 Å
H ×1 at 0.4950 0.0017 0.7639; neighbours 1 O at 0.98 Å
S ×1 at 0.5225 0.2843 0.4187; neighbours 4 O at 1.45–1.50 Å
S ×1 at 0.9960 0.2181 0.0487; neighbours 4 O at 1.44–1.53 Å
S ×1 at 0.9882 0.7993 0.9052; neighbours 4 O at 1.45–1.49 Å
S ×1 at 0.5232 0.6945 0.5982; neighbours 4 O at 1.45–1.50 Å
O ×1 at 0.8073 0.7539 0.0274; neighbours 1 S at 1.48 Å, 1 Cu at 2.03 Å, 1 Rb at 2.82 Å
O ×1 at 0.1929 0.7744 0.9870; neighbours 1 S at 1.49 Å, 1 Mg at 1.96 Å, 1 Rb at 2.83 Å
O ×1 at 0.5332 0.4828 0.3177; neighbours 1 S at 1.47 Å, 2 Cu at 2.21–2.29 Å, 1 Rb at 2.81 Å
O ×1 at 0.5280 0.1705 0.3233; neighbours 1 S at 1.45 Å, 3 Rb at 3.08–3.52 Å
O ×1 at 0.5059 0.8868 0.1982; neighbours 1 H at 0.97 Å, 1 Mg at 1.94 Å, 2 Cu at 1.95–2.08 Å
O ×1 at 0.9921 0.5704 0.3413; neighbours 1 H at 0.97 Å, 2 Cu at 1.93 Å
O ×1 at 0.9952 0.3313 0.1432; neighbours 1 S at 1.44 Å, 3 Rb at 3.19–3.46 Å
O ×1 at 0.3147 0.2479 0.5166; neighbours 1 S at 1.50 Å, 1 Cu at 1.91 Å, 1 Rb at 2.84 Å
O ×1 at 0.0214 0.0187 0.1461; neighbours 1 S at 1.48 Å, 1 Mg at 2.18 Å, 1 Rb at 2.97 Å
O ×1 at 0.3211 0.7372 0.5190; neighbours 1 S at 1.47 Å, 1 Cu at 2.11 Å, 1 Rb at 2.74 Å
O ×1 at 0.7033 0.2392 0.5249; neighbours 1 S at 1.48 Å, 1 Cu at 1.99 Å, 1 Rb at 2.79 Å
O ×1 at 0.9813 0.9990 0.8004; neighbours 1 S at 1.49 Å, 1 Cu at 2.30 Å, 1 Rb at 2.91 Å
O ×1 at 0.7091 0.7362 0.4791; neighbours 1 S at 1.49 Å, 1 Cu at 2.04 Å, 1 Rb at 2.78 Å
O ×1 at 0.9822 0.6802 0.8149; neighbours 1 S at 1.45 Å, 2 Rb at 3.12–3.41 Å
O ×1 at 0.9962 0.4218 0.6406; neighbours 2 H at 0.98–1.06 Å, 2 Cu at 2.01–2.03 Å
O ×1 at 0.4840 0.0940 0.8137; neighbours 1 H at 0.98 Å, 2 Cu at 1.95–1.98 Å, 1 Mg at 2.00 Å
O ×1 at 0.5474 0.7997 0.6994; neighbours 1 S at 1.45 Å, 2 Rb at 2.88–3.44 Å
O ×1 at 0.5217 0.4904 0.6946; neighbours 1 S at 1.50 Å, 2 Cu at 2.25–2.31 Å, 1 Rb at 2.85 Å
O ×1 at 0.8073 0.2498 0.9532; neighbours 1 S at 1.47 Å, 1 Cu at 2.02 Å, 1 Rb at 2.86 Å
O ×1 at 0.1987 0.2591 0.9379; neighbours 1 S at 1.53 Å, 1 Cu at 1.99 Å, 1 Mg at 2.13 Å, 1 Rb at 2.91 Å
Volume 407.9 Å³ per formula unit, formation energy -5328 kJ/mol